## Relaxed crystal structures (calculated, from a machine-learned potential, ±0.05 eV/atom)

### Sr3Al3N5
Space group P-1 (No. 2), 22 atoms in the conventional cell
Cell: a = 5.713 Å, b = 7.223 Å, c = 8.552 Å, α = 108.92 °, β = 102.83 °, γ = 96.01 °
Sr ×2 at 0.8110 0.4217 0.6079; neighbours 6 N at 2.47–3.16 Å
Sr ×2 at 0.6706 0.8581 0.8784; neighbours 8 N at 2.57–3.25 Å
Sr ×2 at 0.6639 0.6553 0.2078; neighbours 6 N at 2.48–3.16 Å
Al ×2 at 0.9097 0.3179 0.9732; neighbours 4 N at 1.88–1.92 Å
Al ×2 at 0.7012 0.9611 0.5755; neighbours 4 N at 1.88–1.95 Å
Al ×2 at 0.1121 0.8851 0.7092; neighbours 4 N at 1.87–1.95 Å
N ×2 at 0.9497 0.1083 0.7818; neighbours 3 Al at 1.90–1.94 Å, 4 Sr at 2.61–3.16 Å
N ×2 at 0.8252 0.7238 0.5311; neighbours 2 Al at 1.88–1.92 Å, 4 Sr at 2.47–3.16 Å
N ×2 at 0.7700 0.5199 0.9104; neighbours 2 Al at 1.90–1.92 Å, 4 Sr at 2.48–2.65 Å
N ×2 at 0.3774 0.9487 0.6137; neighbours 3 Al at 1.91–1.95 Å, 3 Sr at 2.67–2.83 Å
N ×2 at 0.2209 0.7797 0.8793; neighbours 2 Al at 1.87 Å, 5 Sr at 2.57–3.25 Å
Volume 159.7 Å³ per formula unit, formation energy -1.258 eV/atom

---

### Mg16NdAl12
Space group R3m (No. 160), 87 atoms in the conventional cell
Cell: a = 15.091 Å, c = 8.890 Å
Nd ×3 at 0.3333 0.6667 0.2940; neighbours 7 Mg at 3.11–3.56 Å, 9 Al at 3.23–3.25 Å
Mg ×9 at 0.5524 0.1047 0.4502; neighbours 5 Mg at 3.05–3.40 Å, 6 Al at 3.05–3.11 Å
Mg ×9 at 0.5560 0.1120 0.8330; neighbours 5 Al at 2.79–3.16 Å, 7 Mg at 3.11–3.40 Å, 1 Nd at 3.11 Å
Mg ×3 at 0.6667 0.3333 0.3377; neighbours 12 Al at 3.15–3.22 Å, 3 Mg at 3.15 Å, 1 Nd at 3.35 Å
Mg ×9 at 0.1335 0.2671 0.5504; neighbours 5 Al at 2.86–3.18 Å, 7 Mg at 3.05–3.26 Å, 1 Nd at 3.56 Å
Mg ×18 at 0.6347 0.9738 0.9723; neighbours 4 Al at 2.92–3.19 Å, 7 Mg at 3.05–3.16 Å
Al ×9 at 0.0612 0.1224 0.3097; neighbours 3 Al at 2.66–2.77 Å, 6 Mg at 2.86–3.15 Å, 1 Nd at 3.25 Å
Al ×9 at 0.4546 0.9091 0.7347; neighbours 3 Al at 2.66–2.76 Å, 8 Mg at 2.79–3.22 Å
Al ×18 at 0.6644 0.1495 0.1500; neighbours 3 Al at 2.71–2.81 Å, 7 Mg at 2.92–3.22 Å, 1 Nd at 3.23 Å
Volume 584.4 Å³ per formula unit, formation energy -0.080 eV/atom

---

### ScCrGe2
Space group Pbam (No. 55), 48 atoms in the conventional cell
Cell: a = 9.359 Å, b = 10.065 Å, c = 8.125 Å
Sc ×8 at 0.8304 0.0463 0.7455; neighbours 8 Ge at 2.77–2.96 Å, 4 Cr at 3.09–3.14 Å, 5 Sc at 3.31–4.14 Å
Sc ×4 at 0.8343 0.3191 0.5000; neighbours 7 Ge at 2.77–2.92 Å, 6 Cr at 3.11–3.22 Å, 4 Sc at 3.39 Å
Cr ×8 at 0.5791 0.2457 0.7492; neighbours 6 Ge at 2.46–2.59 Å, 1 Cr at 2.58 Å, 5 Sc at 3.09–3.22 Å
Cr ×4 at 0.0000 0.5000 0.7442; neighbours 6 Ge at 2.55 Å, 2 Cr at 2.58 Å, 4 Sc at 3.11–3.13 Å
Ge ×8 at 0.8278 0.3180 0.8409; neighbours 3 Cr at 2.55 Å, 1 Ge at 2.59 Å, 3 Sc at 2.77–2.84 Å
Ge ×4 at 0.5416 0.3798 0.5000; neighbours 2 Cr at 2.46 Å, 1 Ge at 2.54 Å, 6 Sc at 2.79–2.90 Å
Ge ×4 at 0.5362 0.3761 0.0000; neighbours 2 Cr at 2.46 Å, 1 Ge at 2.58 Å, 4 Sc at 2.93–2.96 Å
Ge ×4 at 0.6334 0.0997 0.5000; neighbours 4 Cr at 2.55 Å, 5 Sc at 2.77–2.92 Å
Ge ×4 at 0.6238 0.0925 0.0000; neighbours 4 Cr at 2.56–2.59 Å, 2 Sc at 2.87 Å
Volume 63.8 Å³ per formula unit, formation energy -0.514 eV/atom

## Relaxed crystal structure

Ca3Ti3N5
Space group P-1 (No. 2), 22 atoms in the conventional cell
Cell: a = 5.753 Å, b = 7.774 Å, c = 7.779 Å, α = 108.24 °, β = 104.98 °, γ = 102.70 °
Ca ×2 at 0.2501 0.4181 0.5582; neighbours 5 N at 2.36–2.84 Å
Ca ×2 at 0.3406 0.1225 0.1687; neighbours 6 N at 2.39–2.83 Å
Ca ×2 at 0.2978 0.7713 0.3366; neighbours 6 N at 2.40–2.90 Å
Ti ×2 at 0.1200 0.0203 0.6902; neighbours 5 N at 1.96–2.72 Å, 1 Ti at 2.81 Å
Ti ×2 at 0.2727 0.4109 0.0075; neighbours 4 N at 1.96–2.12 Å, 2 Ti at 2.65–2.73 Å
Ti ×2 at 0.8874 0.3077 0.1212; neighbours 4 N at 1.98–2.10 Å, 1 Ti at 2.65 Å
N ×2 at 0.9985 0.1592 0.9018; neighbours 3 Ti at 1.99–2.08 Å, 3 Ca at 2.39–2.60 Å
N ×2 at 0.2817 0.4445 0.2704; neighbours 2 Ti at 1.96–2.10 Å, 4 Ca at 2.36–2.51 Å
N ×2 at 0.2313 0.0895 0.4935; neighbours 2 Ti at 1.96–1.98 Å, 4 Ca at 2.42–2.83 Å
N ×2 at 0.5462 0.3060 0.9606; neighbours 4 Ti at 1.99–2.72 Å, 2 Ca at 2.64–2.78 Å
N ×2 at 0.7974 0.2117 0.3111; neighbours 2 Ti at 1.96–1.98 Å, 4 Ca at 2.41–2.90 Å
Volume 150.8 Å³ per formula unit, formation energy -1.261 eV/atom